Relaxed crystal structures (calculated, ±0.03 eV/atom)

### MgHg2Bi4O12
Space group P1 (No. 1), 19 atoms in the conventional cell
Cell: a = 5.369 Å, b = 5.652 Å, c = 10.072 Å, α = 80.80 °, β = 78.72 °, γ = 71.69 °
Mg ×1 at 0.4299 0.2350 0.5831; neighbours 5 O at 2.00–2.18 Å
Hg ×1 at 0.8245 0.9060 0.0301; neighbours 4 O at 2.08–2.45 Å
Hg ×1 at 0.8295 0.5466 0.5089; neighbours 6 O at 2.15–2.56 Å
Bi ×1 at 0.0165 0.9332 0.6573; neighbours 6 O at 2.00–2.21 Å
Bi ×1 at 0.9970 0.0495 0.3210; neighbours 6 O at 2.06–2.19 Å
Bi ×1 at 0.5187 0.6045 0.8577; neighbours 5 O at 2.14–2.66 Å
Bi ×1 at 0.4476 0.4301 0.1931; neighbours 6 O at 2.05–2.37 Å
O ×1 at 0.1956 0.2389 0.1669; neighbours 2 Bi at 2.05 Å
O ×1 at 0.2969 0.0019 0.7390; neighbours 2 Bi at 2.01–2.43 Å, 1 Mg at 2.05 Å
O ×1 at 0.1833 0.1275 0.4688; neighbours 2 Bi at 2.12–2.21 Å, 1 Mg at 2.18 Å, 1 Hg at 2.56 Å
O ×1 at 0.2932 0.7328 0.0465; neighbours 2 Bi at 2.14 Å, 1 Hg at 2.43 Å
O ×1 at 0.1925 0.5743 0.6240; neighbours 1 Mg at 2.00 Å, 1 Bi at 2.00 Å, 1 Hg at 2.51 Å
O ×1 at 0.1729 0.6657 0.3302; neighbours 2 Bi at 2.07–2.10 Å, 1 Hg at 2.49 Å
O ×1 at 0.7229 0.2741 0.6759; neighbours 1 Mg at 2.06 Å, 2 Bi at 2.08–2.66 Å, 1 Hg at 2.21 Å
O ×1 at 0.6768 0.3888 0.3501; neighbours 2 Bi at 2.13–2.15 Å, 1 Hg at 2.34 Å
O ×1 at 0.7267 0.3615 0.0196; neighbours 2 Bi at 2.07–2.20 Å, 1 Hg at 2.45 Å
O ×1 at 0.7600 0.9415 0.5109; neighbours 1 Mg at 2.11 Å, 1 Hg at 2.15 Å, 2 Bi at 2.19 Å
O ×1 at 0.8125 0.7961 0.8450; neighbours 1 Hg at 2.08 Å, 2 Bi at 2.15 Å
O ×1 at 0.7031 0.0045 0.2283; neighbours 2 Bi at 2.08–2.37 Å, 1 Hg at 2.08 Å
Volume 283.0 Å³ per formula unit, formation energy -0.905 eV/atom

### CaTiO3
Space group Cmcm (No. 63), 40 atoms in the conventional cell
Cell: a = 7.574 Å, b = 7.651 Å, c = 7.642 Å
Ca ×4 at 0.5000 0.9857 0.7500; neighbours 12 O at 2.33–3.03 Å
Ca ×4 at 0.5000 0.4902 0.7500; neighbours 10 O at 2.47–2.86 Å
Ti ×8 at 0.2500 0.2500 0.0000; neighbours 6 O at 1.94 Å
O ×8 at 0.7060 0.7549 0.7500; neighbours 2 Ti at 1.94 Å, 4 Ca at 2.36–3.03 Å
O ×8 at 0.5000 0.2085 0.5427; neighbours 2 Ti at 1.95 Å, 3 Ca at 2.33–2.69 Å
O ×8 at 0.2058 0.0000 0.5000; neighbours 2 Ti at 1.94 Å, 4 Ca at 2.47–2.94 Å
Volume 55.4 Å³ per formula unit, formation energy -3.444 eV/atom

* * *

Relaxed crystal structures (±5 kJ/mol per atom)

CaCoO2
Space group P2_1/m (No. 11), 16 atoms in the conventional cell
Cell: a = 8.024 Å, b = 3.203 Å, c = 8.447 Å, β = 97.90 °
Ca ×2 at 0.2026 0.2500 0.5511
Ca ×2 at 0.4097 0.2500 0.2284
Co ×2 at 0.9116 0.2500 0.7586
Co ×2 at 0.2451 0.7500 0.8662
O ×2 at 0.9594 0.2500 0.3134
O ×2 at 0.7682 0.2500 0.9167
O ×2 at 0.7019 0.2500 0.5962
O ×2 at 0.3704 0.2500 0.7946
Volume 53.8 Å³ per formula unit, formation energy -819 kJ/mol

HoWO5
Space group P2_1/c (No. 14), 28 atoms in the conventional cell
Cell: a = 5.302 Å, b = 12.347 Å, c = 6.841 Å, β = 118.21 °
Ho ×4 at 0.3461 0.4386 0.2187
W ×4 at 0.0934 0.1332 0.1537
O ×4 at 0.5327 0.0579 0.4793
O ×4 at 0.0192 0.5760 0.1540
O ×4 at 0.2914 0.0560 0.0383
O ×4 at 0.2389 0.2621 0.2459
O ×4 at 0.2285 0.8402 0.0836
Volume 98.7 Å³ per formula unit, formation energy -1829 kJ/mol

NdAu2In
Space group Fm-3m (No. 225), 16 atoms in the conventional cell
Cell: a = 6.986 Å
Nd ×4 at 0.5000 0.0000 0.0000
In ×4 at 0.0000 0.0000 0.0000
Au ×8 at 0.2500 0.7500 0.7500
Volume 85.2 Å³ per formula unit, formation energy -274 kJ/mol
Same arrangement of atoms: YbPmCu2, YbPmPt2, NdAgZn2, Li2LaSn

NiPb
Space group P6_3/mmc (No. 194), 4 atoms in the conventional cell
Cell: a = 4.052 Å, c = 5.120 Å
Ni ×2 at 0.0000 0.0000 0.0000
Pb ×2 at 0.6667 0.3333 0.2500
Volume 36.4 Å³ per formula unit, formation energy 3 kJ/mol
Same arrangement of atoms: NiTl, FeSn

Ir3Si
Space group I4/mcm (No. 140), 16 atoms in the conventional cell
Cell: a = 5.226 Å, c = 7.935 Å
Si ×4 at 0.5000 0.0000 0.2500
Ir ×4 at 0.5000 0.5000 0.2500
Ir ×8 at 0.1850 0.6850 0.5000
Volume 54.2 Å³ per formula unit, formation energy -131 kJ/mol
Same arrangement of atoms: Pt3Ga

ZnH12C3N6SeS3O4
Space group Pca2_1 (No. 29), 120 atoms in the conventional cell
Cell: a = 11.070 Å, b = 7.748 Å, c = 15.764 Å
Zn ×4 at 0.9299 0.6559 0.0778
H ×4 at 0.1506 0.3053 0.2820
H ×4 at 0.0396 0.1461 0.2891
H ×4 at 0.8540 0.1929 0.2219
H ×4 at 0.8512 0.3385 0.1365
H ×4 at 0.0852 0.9157 0.1446
H ×4 at 0.2184 0.0261 0.1249
H ×4 at 0.2173 0.9729 0.9046
H ×4 at 0.2998 0.0430 0.9920
H ×4 at 0.8867 0.2858 0.8112
H ×4 at 0.7569 0.4039 0.8395
H ×4 at 0.0346 0.3828 0.0032
H ×4 at 0.0599 0.3321 0.8975
C ×4 at 0.0057 0.3398 0.2054
C ×4 at 0.1378 0.9303 0.0196
C ×4 at 0.8859 0.3943 0.9292
Se ×4 at 0.8695 0.8456 0.2536
S ×4 at 0.0778 0.5044 0.1509
S ×4 at 0.0157 0.8286 0.9731
S ×4 at 0.7916 0.4857 0.0049
N ×4 at 0.0670 0.2623 0.2665
N ×4 at 0.8950 0.2873 0.1868
N ×4 at 0.1495 0.9517 0.1024
N ×4 at 0.2236 0.9893 0.9685
N ×4 at 0.8398 0.3587 0.8539
N ×4 at 0.0000 0.3553 0.9455
O ×4 at 0.8358 0.8134 0.1516
O ×4 at 0.7918 0.0146 0.2827
O ×4 at 0.0141 0.8849 0.2604
O ×4 at 0.8304 0.6760 0.3081
Volume 338.0 Å³ per formula unit, formation energy -1190 kJ/mol